## Crystal structure (computed, ±5 kJ/mol per atom)

### PmDy3
Space group Pm-3m (No. 221), 4 atoms in the conventional cell
Cell: a = 4.980 Å
Pm ×1 at 0.0000 0.0000 0.0000; neighbours 12 Dy at 3.52 Å
Dy ×3 at 0.5000 0.5000 0.0000; neighbours 8 Dy at 3.52 Å, 4 Pm at 3.52 Å
Volume 123.5 Å³ per formula unit, formation energy 9 kJ/mol